# Crystal structure (computed, ±0.7 kcal/mol per atom)

Cu7In8Se16
Space group C2 (No. 5), 62 atoms in the conventional cell
Cell: a = 18.104 Å, b = 11.521 Å, c = 8.093 Å, β = 116.54 °
In ×2 at 0.0000 0.0062 0.0000
In ×4 at 0.2523 0.4954 0.2543
In ×4 at 0.1262 0.7522 0.8714
In ×2 at 0.0000 0.4987 0.5000
In ×4 at 0.1217 0.2455 0.3701
Cu ×4 at 0.2509 0.4985 0.7505
Cu ×2 at 0.0000 0.4998 0.0000
Cu ×4 at 0.1247 0.7543 0.3862
Cu ×4 at 0.1193 0.2436 0.8690
Se ×4 at 0.2570 0.6238 0.9955
Se ×4 at 0.1111 0.8834 0.6034
Se ×4 at 0.2425 0.6255 0.5054
Se ×4 at 0.0062 0.6255 0.2440
Se ×4 at 0.3699 0.3734 0.8556
Se ×4 at 0.1184 0.3732 0.1042
Se ×4 at 0.1316 0.3726 0.6443
Se ×4 at 0.0042 0.1140 0.7271
Volume 755.1 Å³ per formula unit, formation energy -411 kcal/mol